# Relaxed crystal structure (computed, ±0.03 eV/atom)

### LaZrTa3O11
Space group C2 (No. 5), 64 atoms in the conventional cell
Cell: a = 6.260 Å, b = 10.809 Å, c = 12.479 Å, β = 90.20 °
La ×2; neighbours 8 O at 2.43–2.59 Å
La ×2; neighbours 8 O at 2.45–2.59 Å
Zr ×4; neighbours 7 O at 2.06–2.49 Å
Ta ×4; neighbours 7 O at 1.95–2.35 Å
Ta ×4; neighbours 7 O at 1.96–2.37 Å
Ta ×2; neighbours 6 O at 1.92–2.03 Å
Ta ×2; neighbours 6 O at 1.96–2.00 Å
O ×4; neighbours 2 Ta at 2.00–2.01 Å, 1 Zr at 2.49 Å
O ×4; neighbours 2 Ta at 1.96–2.35 Å, 1 Zr at 2.08 Å
O ×4; neighbours 2 Ta at 1.95–2.37 Å, 1 Zr at 2.06 Å
O ×4; neighbours 2 Ta at 1.97–2.00 Å, 1 La at 2.50 Å
O ×4; neighbours 2 Ta at 1.97–2.00 Å, 1 La at 2.53 Å
O ×4; neighbours 1 Ta at 1.96 Å, 1 Zr at 2.08 Å, 1 La at 2.43 Å
O ×4; neighbours 1 Ta at 1.92 Å, 1 Zr at 2.09 Å, 1 La at 2.45 Å
O ×4; neighbours 2 Ta at 1.99 Å, 1 La at 2.51 Å
O ×4; neighbours 2 Ta at 1.97–2.03 Å, 1 La at 2.50 Å
O ×4; neighbours 2 Ta at 2.05 Å, 1 Zr at 2.09 Å, 1 La at 2.59 Å
O ×4; neighbours 2 Ta at 2.05–2.07 Å, 1 Zr at 2.09 Å, 1 La at 2.59 Å
Volume 211.1 Å³ per formula unit, formation energy -3.398 eV/atom